# Relaxed crystal structures (calculated, ±0.05 eV per atom)

### MgDy2Cu2
Space group P4/mbm (No. 127), 10 atoms in the conventional cell
Cell: a = 7.610 Å, c = 3.668 Å
Dy ×4 at 0.6708 0.1708 0.5000
Mg ×2 at 0.0000 0.0000 0.0000
Cu ×4 at 0.1223 0.6223 0.0000
Volume 106.2 Å³ per formula unit, formation energy -1.15 eV per formula unit

---

### MoW3Te4Se2S2
Space group P3m1 (No. 156), 12 atoms in the conventional cell
Cell: a = 3.359 Å, c = 35.651 Å
Te ×1 at 0.6667 0.3333 0.7135
Te ×1 at 0.0000 0.0000 0.4082
Te ×1 at 0.0000 0.0000 0.5130
Te ×1 at 0.6667 0.3333 0.6087
Mo ×1 at 0.0000 0.0000 0.2773
W ×1 at 0.6667 0.3333 0.1038
W ×1 at 0.6667 0.3333 0.4606
W ×1 at 0.0000 0.0000 0.6612
Se ×1 at 0.0000 0.0000 0.0578
Se ×1 at 0.0000 0.0000 0.1499
S ×1 at 0.6667 0.3333 0.3194
S ×1 at 0.6667 0.3333 0.2353
Volume 348.3 Å³ per formula unit, formation energy -4.62 eV per formula unit

---

### Pd4Se
Space group P-42_1c (No. 114), 10 atoms in the conventional cell
Cell: a = 5.211 Å, c = 5.618 Å
Pd ×8 at 0.2679 0.8707 0.8447
Se ×2 at 0.0000 0.0000 0.5000
Volume 76.3 Å³ per formula unit, formation energy -0.98 eV per formula unit

---

### Na3Ca2Ti2Ta3O15
Space group P1 (No. 1), 100 atoms in the conventional cell
Cell: a = 5.401 Å, b = 5.472 Å, c = 38.775 Å, α = 89.76 °, β = 89.93 °, γ = 89.79 °
Na: neighbours 9 to 10 O at 2.31–3.05 Å
Ca: neighbours 10 O at 2.36–3.14 Å
Ta: neighbours 6 O at 1.87–2.07 Å
Ti: neighbours 6 O at 1.77–2.22 Å
O: neighbours 0 to 2 Ti at 1.77–2.22 Å, 0 to 4 Ca at 2.36–3.14 Å, 0 to 2 Ta at 1.87–2.07 Å, 0 to 4 Na at 2.31–3.05 Å
Volume 286.5 Å³ per formula unit, formation energy -77.89 eV per formula unit

---

### LiMnO2
Space group C2/c (No. 15), 32 atoms in the conventional cell
Cell: a = 8.103 Å, b = 7.856 Å, c = 5.981 Å, β = 128.44 °
Li ×4 at 0.2500 0.2500 0.5000
Li ×4 at 0.0000 0.4473 0.2500
Mn ×4 at 0.7500 0.2500 0.5000
Mn ×4 at 0.0000 0.0000 0.5000
O ×8 at 0.2216 0.0083 0.9734
O ×8 at 0.9834 0.2481 0.4871
Volume 37.3 Å³ per formula unit, formation energy -8.51 eV per formula unit

---

### LiZnBO3
Space group Cc (No. 9), 24 atoms in the conventional cell
Cell: a = 8.769 Å, b = 5.040 Å, c = 6.026 Å, β = 118.90 °
Li ×4 at 0.8580 0.0871 0.3275
Zn ×4 at 0.6932 0.5893 0.3280
B ×4 at 0.5018 0.9093 0.7463
O ×4 at 0.9924 0.1363 0.7303
O ×4 at 0.6440 0.0421 0.7753
O ×4 at 0.8512 0.5488 0.7075
Volume 58.3 Å³ per formula unit, formation energy -14.31 eV per formula unit

---

### SnPb3Te4
Space group P4/mmm (No. 123), 8 atoms in the conventional cell
Cell: a = 4.520 Å, c = 12.782 Å
Sn ×1 at 0.5000 0.5000 0.0000
Te ×2 at 0.5000 0.5000 0.2466
Te ×1 at 0.0000 0.0000 0.0000
Te ×1 at 0.0000 0.0000 0.5000
Pb ×2 at 0.0000 0.0000 0.7506
Pb ×1 at 0.5000 0.5000 0.5000
Volume 261.1 Å³ per formula unit, formation energy -2.66 eV per formula unit

---

### MgW2Br4O4
Space group P-1 (No. 2), 11 atoms in the conventional cell
Cell: a = 3.819 Å, b = 7.409 Å, c = 8.232 Å, α = 82.00 °, β = 77.06 °, γ = 87.71 °
Mg ×1 at 0.0000 0.0000 0.0000
W ×2 at 0.4158 0.7499 0.5145
Br ×2 at 0.2395 0.7085 0.8334
Br ×2 at 0.4881 0.8012 0.1789
O ×2 at 0.9430 0.7466 0.5125
O ×1 at 0.5000 0.5000 0.5000
O ×1 at 0.5000 0.0000 0.5000
Volume 224.8 Å³ per formula unit, formation energy -17.24 eV per formula unit